Relaxed crystal structures (calculated, ±5 kJ/mol per atom)

Ho9Er3Mn2Bi4
Space group Pm (No. 6), 18 atoms in the conventional cell
Cell: a = 8.167 Å, b = 4.194 Å, c = 14.144 Å, β = 90.00 °
Ho ×1 at 0.6981 0.0000 0.3022; neighbours 1 Mn at 3.24 Å, 4 Bi at 3.27 Å, 10 Ho at 3.51–4.34 Å, 2 Er at 4.34 Å
Ho ×1 at 0.6978 0.0000 0.6980; neighbours 1 Mn at 3.24 Å, 4 Bi at 3.27 Å, 8 Ho at 3.51–4.19 Å, 4 Er at 4.34 Å
Ho ×1 at 0.1982 0.0000 0.1978; neighbours 1 Mn at 3.25 Å, 4 Bi at 3.27 Å, 10 Ho at 3.51–4.34 Å, 2 Er at 4.34 Å
Ho ×1 at 0.2368 0.5000 1.0000; neighbours 2 Mn at 2.86 Å, 2 Bi at 3.18 Å, 6 Ho at 3.35–4.19 Å, 4 Er at 3.51–3.67 Å
Ho ×1 at 0.7369 0.5000 0.5001; neighbours 2 Mn at 2.86 Å, 2 Bi at 3.19 Å, 8 Ho at 3.35–4.19 Å, 2 Er at 3.67 Å
Ho ×1 at 0.3813 0.5000 0.6188; neighbours 2 Mn at 2.85 Å, 2 Bi at 3.18 Å, 6 Ho at 3.35–4.19 Å, 4 Er at 3.51–3.66 Å
Ho ×1 at 0.8817 0.5000 0.1185; neighbours 2 Mn at 2.86 Å, 2 Bi at 3.19 Å, 8 Ho at 3.35–4.19 Å, 2 Er at 3.51 Å
Ho ×1 at 0.8812 0.5000 0.8812; neighbours 2 Mn at 2.85 Å, 2 Bi at 3.19 Å, 6 Ho at 3.36–4.19 Å, 4 Er at 3.51 Å
Ho ×1 at 0.3815 0.5000 0.3814; neighbours 2 Mn at 2.85 Å, 2 Bi at 3.19 Å, 8 Ho at 3.35–4.19 Å, 2 Er at 3.51 Å
Er ×1 at 0.1053 0.0000 0.5001; neighbours 1 Mn at 3.21 Å, 4 Bi at 3.27 Å, 9 Ho at 3.51–4.35 Å, 3 Er at 4.19–4.34 Å
Er ×1 at 0.6052 0.0000 1.0000; neighbours 1 Mn at 3.22 Å, 4 Bi at 3.27 Å, 9 Ho at 3.51–4.35 Å, 3 Er at 4.19–4.34 Å
Er ×1 at 0.1975 0.0000 0.8027; neighbours 1 Mn at 3.22 Å, 4 Bi at 3.27 Å, 8 Ho at 3.51–4.35 Å, 4 Er at 4.19–4.34 Å
Mn ×1 at 0.9991 0.0000 0.9991; neighbours 7 Ho at 2.85–3.25 Å, 2 Er at 3.22 Å
Mn ×1 at 0.4985 0.0000 0.5001; neighbours 8 Ho at 2.85–3.24 Å, 1 Er at 3.21 Å
Bi ×1 at 0.0004 0.5000 0.6666; neighbours 5 Ho at 3.18–3.27 Å, 4 Er at 3.27 Å
Bi ×1 at 0.5004 0.5000 0.1663; neighbours 7 Ho at 3.19–3.27 Å, 2 Er at 3.27 Å
Bi ×1 at 0.4995 0.5000 0.8337; neighbours 5 Ho at 3.18–3.27 Å, 4 Er at 3.27 Å
Bi ×1 at 0.0002 0.5000 0.3336; neighbours 7 Ho at 3.19–3.27 Å, 2 Er at 3.27 Å
Volume 484.5 Å³ per formula unit, formation energy -895 kJ/mol

Er6MnBi2
Space group P-62m (No. 189), 9 atoms in the conventional cell
Cell: a = 8.133 Å, c = 4.197 Å
Er ×3 at 0.2367 0.0000 0.0000; neighbours 2 Mn at 2.85 Å, 2 Bi at 3.18 Å, 10 Er at 3.33–4.20 Å
Er ×3 at 0.0000 0.6060 0.5000; neighbours 1 Mn at 3.20 Å, 4 Bi at 3.26 Å, 12 Er at 3.49–4.33 Å
Mn ×1 at 0.0000 0.0000 0.5000; neighbours 9 Er at 2.85–3.20 Å
Bi ×2 at 0.3333 0.6667 0.0000; neighbours 9 Er at 3.18–3.26 Å
Volume 240.4 Å³ per formula unit, formation energy -447 kJ/mol
Same arrangement of atoms: Er6FeSb2, Ho6MnBi2, Tb6FeSb2, Y6FeSb2